## Ternary oxides from K2O and oxides of the pnictogens (computed, from a machine-learned potential, ±6 kJ/mol)

element  reaction               reaction energy per formula unit formed (kJ/mol)  change in volume (%)
As       As2O3 + K2O = 2 KAsO2  -169                                              -4.4
Sb       Sb2O3 + K2O = 2 KSbO2  -130                                              -2.2
Bi       Bi2O3 + K2O = 2 KBiO2  -106                                              1.6

---

## Ternary oxides from Rb2O and oxides of group 6 (±0.18 eV)

| element | reaction | reaction energy per formula unit formed (eV) |
| --- | --- | --- |
| Cr | 2 CrO3 + Rb2O → Rb2Cr2O7 | -5.83 |
| Mo | 2 MoO3 + Rb2O → Rb2Mo2O7 | -4.82 |
| W | 2 WO3 + Rb2O → Rb2W2O7 | -4.74 |

---

## Ternary oxides from As2O3 and oxides of the lanthanides (±1.9 kcal/mol)

element,reaction,energy per formula unit of product (kcal/mol),change in volume (%)
La,La2O3 + As2O3 = 2 LaAsO3,-25,-14.7
Ce,Ce2O3 + As2O3 = 2 CeAsO3,-22,-12.5
Gd,Gd2O3 + As2O3 = 2 GdAsO3,-10,-20.9

---

## Ternary oxides from PbO and oxides of group 14 (±0.08 eV)

element: C, Si, Ge, Sn
reaction: CO2 + PbO = PbCO3, SiO2 + PbO = PbSiO3, GeO2 + PbO = PbGeO3, SnO2 + PbO = PbSnO3
reaction energy per formula unit formed (eV): -0.64, -0.18, -0.17, 0.10

---

## Crystal structures (±1.2 kcal/mol per atom)

### NaCa9Ti9NbSi10O50
Space group P1 (No. 1), 80 atoms in the conventional cell
Cell: a = 5.431 Å, b = 7.427 Å, c = 24.097 Å, α = 81.59 °, β = 87.61 °, γ = 72.66 °
Na: neighbours 7 O at 2.26–2.93 Å
Ca: neighbours 7 to 8 O at 2.25–3.14 Å
Ti: neighbours 6 O at 1.75–2.04 Å
Nb: neighbours 6 O at 1.80–2.04 Å
Si: neighbours 4 O at 1.62–1.64 Å
O: neighbours 0 to 1 Si at 1.62–1.64 Å, 0 to 2 Ti at 1.75–2.04 Å, 0 to 1 Na at 2.26–2.93 Å, 0 to 2 Ca at 2.25–3.14 Å, 0 to 1 Nb at 1.80–2.04 Å
Volume 917.9 Å³ per formula unit, formation energy −6161 kcal/mol

### LiVHP3O10
Space group P-1 (No. 2), 32 atoms in the conventional cell
Cell: a = 6.371 Å, b = 7.941 Å, c = 8.457 Å, α = 96.36 °, β = 98.96 °, γ = 112.56 °
Li ×2 at 0.7372 0.0119 0.7481; neighbours 4 O at 1.84–2.14 Å
V ×2 at 0.1210 0.3406 0.6609; neighbours 5 O at 1.87–2.04 Å
P ×2 at 0.7392 0.9052 0.0967; neighbours 4 O at 1.48–1.58 Å
P ×2 at 0.3682 0.6468 0.2301; neighbours 4 O at 1.49–1.61 Å
P ×2 at 0.7756 0.2242 0.3181; neighbours 4 O at 1.47–1.63 Å
H ×2 at 0.2587 0.3525 0.1246; neighbours 1 O at 0.98 Å
O ×2 at 0.7452 0.8701 0.9227; neighbours 1 P at 1.48 Å, 1 Li at 1.96 Å
O ×2 at 0.5574 0.6362 0.3513; neighbours 1 P at 1.49 Å, 1 V at 2.01 Å
O ×2 at 0.4835 0.7943 0.1188; neighbours 2 P at 1.58–1.61 Å
O ×2 at 0.2351 0.4638 0.1021; neighbours 1 H at 0.98 Å, 1 P at 1.56 Å
O ×2 at 0.0958 0.1442 0.7861; neighbours 1 P at 1.52 Å, 1 V at 1.95 Å, 1 Li at 2.07 Å
O ×2 at 0.0088 0.2656 0.4350; neighbours 1 P at 1.55 Å, 1 V at 1.87 Å
O ×2 at 0.7944 0.1152 0.1500; neighbours 2 P at 1.56–1.63 Å
O ×2 at 0.4337 0.8959 0.6320; neighbours 1 P at 1.47 Å, 1 Li at 1.84 Å
O ×2 at 0.2013 0.7131 0.2924; neighbours 1 P at 1.49 Å, 1 V at 2.04 Å, 1 Li at 2.14 Å
O ×2 at 0.7786 0.4030 0.2694; neighbours 1 P at 1.52 Å, 1 V at 1.88 Å
Volume 191.7 Å³ per formula unit, formation energy −872 kcal/mol

---

## Crystal structures (±0.03 eV/atom)

Li2V3Si3O10
Space group C2/c (No. 15), 72 atoms in the conventional cell
Cell: a = 15.533 Å, b = 4.765 Å, c = 10.404 Å, β = 92.71 °
Li ×8 at 0.9430 0.1953 0.5251
V ×8 at 0.8491 0.2391 0.7858
V ×4 at 0.7500 0.2500 0.5000
Si ×8 at 0.8441 0.6831 0.5996
Si ×4 at 0.0000 0.8001 0.7500
O ×8 at 0.9591 0.9831 0.8614
O ×8 at 0.9291 0.5688 0.6878
O ×8 at 0.8461 0.0186 0.6050
O ×8 at 0.8516 0.4612 0.9604
O ×8 at 0.7641 0.5234 0.6646
Volume 192.3 Å³ per formula unit, formation energy -2.700 eV/atom

SnPO4
Space group P2_1/m (No. 11), 24 atoms in the conventional cell
Cell: a = 4.915 Å, b = 6.243 Å, c = 10.433 Å, β = 97.55 °
Sn ×2 at 0.3133 0.7500 0.8052
Sn ×2 at 0.7595 0.2500 0.6738
P ×2 at 0.6902 0.7500 0.6202
P ×2 at 0.6534 0.7500 0.0938
O ×2 at 0.0015 0.7500 0.6622
O ×4 at 0.5507 0.9346 0.6889
O ×4 at 0.8211 0.5472 0.1427
O ×2 at 0.6334 0.7500 0.4771
O ×2 at 0.3732 0.7500 0.1375
O ×2 at 0.6283 0.7500 0.9449
Volume 79.3 Å³ per formula unit, formation energy -2.157 eV/atom

---

## Ternary oxides from MnO and oxides of the alkaline earth metals (±1.5 kcal/mol)

- Mg: reaction MgO + MnO ⟶ MgMnO2, energy per formula unit of product 2 kcal/mol
- Ca: reaction CaO + MnO ⟶ CaMnO2, energy per formula unit of product 1 kcal/mol
- Ba: reaction BaO + MnO ⟶ BaMnO2, energy per formula unit of product -1 kcal/mol

---

## Ternary oxides from Li2O and oxides of the 4d metals (±2 kcal/mol)

element,reaction,energy per formula unit of product (kcal/mol)
Zr,ZrO2 + Li2O -> Li2ZrO3,-12
Mo,MoO2 + Li2O -> Li2MoO3,-24
Tc,TcO2 + Li2O -> Li2TcO3,-21
Ru,RuO2 + Li2O -> Li2RuO3,-13

---

## Ternary oxides from CuO and oxides of the 3d metals (±0.07 eV)

element  reaction             reaction energy per formula unit formed (eV)
Mn       MnO + CuO -> CuMnO2  -0.47
Co       CoO + CuO -> CoCuO2  -0.48
Ni       NiO + CuO -> CuNiO2  0.01

---

## E2O3 (Ia-3), E = Ce, Tb, Dy, Ho, Er and Lu (±3 kJ/mol per atom)

| compound | a (Å) | volume per formula unit (Å³) | E–O distance (Å) | formation energy (kJ/mol) |
| --- | --- | --- | --- | --- |
| Ce2O3 | 11.160 | 86.9 | 2.36 | −1810 |
| Tb2O3 | 10.666 | 75.8 | 2.26 | −1860 |
| Dy2O3 | 10.599 | 74.4 | 2.24 | −1871 |
| Ho2O3 | 10.547 | 73.3 | 2.23 | −1888 |
| Er2O3 | 10.500 | 72.3 | 2.22 | −1899 |
| Lu2O3 | 10.347 | 69.2 | 2.19 | −1917 |